Crystal structures (calculated, ±0.05 eV per atom)

C3N4
Space group C222_1 (No. 20), 56 atoms in the conventional cell
Cell: a = 6.930 Å, b = 11.964 Å, c = 6.467 Å
C ×8 at 0.6774 0.9188 0.7788; neighbours 3 N at 1.32–1.42 Å
C ×8 at 0.3373 0.2560 0.8131; neighbours 3 N at 1.33–1.38 Å
C ×4 at 0.5000 0.4274 0.7500; neighbours 3 N at 1.32–1.37 Å
C ×4 at 0.5000 0.0978 0.7500; neighbours 3 N at 1.33–1.46 Å
N ×4 at 0.5000 0.9762 0.7500; neighbours 3 C at 1.42–1.46 Å
N ×8 at 0.8343 0.9807 0.7623; neighbours 2 C at 1.32 Å
N ×8 at 0.6718 0.8108 0.8345; neighbours 2 C at 1.33 Å
N ×4 at 0.5000 0.3125 0.7500; neighbours 3 C at 1.37 Å
N ×8 at 0.3547 0.1466 0.8485; neighbours 2 C at 1.33 Å
Volume 67.0 Å³ per formula unit, formation energy 2.62 eV per formula unit

Sr5Ir6O18
Space group R3 (No. 146), 87 atoms in the conventional cell
Cell: a = 12.927 Å, c = 8.099 Å
Sr ×9 at 0.9805 0.4901 0.5024; neighbours 9 O at 2.47–3.18 Å
Sr ×3 at 0.6667 0.3333 0.0729; neighbours 9 O at 2.53–3.37 Å
Sr ×3 at 0.6667 0.3333 0.6761; neighbours 9 O at 2.47–3.09 Å
Ir ×9 at 0.4547 0.4095 0.9258; neighbours 6 O at 1.97–2.02 Å, 1 Ir at 2.52 Å
Ir ×9 at 0.3806 0.1227 0.7754; neighbours 6 O at 1.95–2.01 Å, 1 Ir at 2.52 Å
O ×9 at 0.4644 0.2613 0.9317; neighbours 2 Ir at 1.98–2.01 Å, 3 Sr at 2.56–3.09 Å
O ×9 at 0.6366 0.9955 0.7224; neighbours 2 Ir at 1.97–2.00 Å, 2 Sr at 2.47–2.55 Å
O ×9 at 0.7756 0.5499 0.5740; neighbours 2 Ir at 2.01 Å, 3 Sr at 2.56–3.18 Å
O ×9 at 0.8907 0.7777 0.7978; neighbours 2 Ir at 2.00 Å, 2 Sr at 2.53–3.18 Å
O ×9 at 0.5337 0.1272 0.7736; neighbours 2 Ir at 1.95–1.99 Å, 3 Sr at 2.47–3.37 Å
O ×9 at 0.3258 0.0173 0.9698; neighbours 2 Ir at 1.97–2.00 Å, 2 Sr at 2.48–2.52 Å
Volume 390.7 Å³ per formula unit, formation energy -47.14 eV per formula unit